Relaxed crystal structures (computed, machine-learned potential, ±1.2 kcal/mol per atom)

### Ba2AsBr
Space group Imm2 (No. 44), 8 atoms in the conventional cell
Cell: a = 4.725 Å, b = 8.274 Å, c = 7.423 Å
Ba ×4 at 0.0000 0.2581 0.1773
As ×2 at 0.5000 0.5000 0.3199
Br ×2 at 0.0000 0.5000 0.8252
Volume 145.1 Å³ per formula unit, formation energy -157 kcal/mol

### BaCd2As2
Space group P-3m1 (No. 164), 5 atoms in the conventional cell
Cell: a = 4.501 Å, c = 7.648 Å
Ba ×1 at 0.0000 0.0000 0.0000
Cd ×2 at 0.6667 0.3333 0.3707
As ×2 at 0.6667 0.3333 0.7375
Volume 134.2 Å³ per formula unit, formation energy -89 kcal/mol
Same arrangement of atoms: SrCd2P2, SrMg2Bi2, Mg2EuP2, YbZn2P2

### Ba3Cd2As4
Space group C2/m (No. 12), 18 atoms in the conventional cell
Cell: a = 16.964 Å, b = 4.573 Å, c = 7.268 Å, β = 112.25 °
Ba ×4 at 0.6421 0.5000 0.5784
Ba ×2 at 0.5000 0.5000 0.0000
Cd ×4 at 0.8308 0.5000 0.0293
As ×4 at 0.7075 0.5000 0.1930
As ×4 at 0.9949 0.5000 0.3247
Volume 260.9 Å³ per formula unit, formation energy -211 kcal/mol

### Ba2Cd2As3
Space group C2/m (No. 12), 28 atoms in the conventional cell
Cell: a = 17.111 Å, b = 4.532 Å, c = 12.686 Å, β = 126.62 °
Ba ×4 at 0.7316 0.0000 0.8323
Ba ×4 at 0.1073 0.5000 0.4519
Cd ×4 at 0.9587 0.0000 0.1858
Cd ×4 at 0.0894 0.5000 0.1516
As ×4 at 0.4269 0.5000 0.3822
As ×4 at 0.8474 0.0000 0.6992
As ×4 at 0.1158 0.5000 0.9609
Volume 197.4 Å³ per formula unit, formation energy -150 kcal/mol

### BaCdAsF
Space group P4/nmm (No. 129), 8 atoms in the conventional cell, origin choice 2
Cell: a = 4.381 Å, c = 9.488 Å
Ba ×2 at 0.2500 0.2500 0.8451
Cd ×2 at 0.7500 0.2500 0.5000
As ×2 at 0.2500 0.2500 0.3227
F ×2 at 0.7500 0.2500 0.0000
Volume 91.1 Å³ per formula unit, formation energy -191 kcal/mol
Same arrangement of atoms: NdMnPO, CeMnAsO, BaZnAsF, SrMnSbF

### Ba10MgAs6Cl2O24
Space group P1 (No. 1), 43 atoms in the conventional cell
Cell: a = 7.761 Å, b = 10.251 Å, c = 10.683 Å, α = 117.23 °, β = 90.85 °, γ = 91.51 °
Ba ×1 at 0.5499 0.3534 0.6223
Ba ×1 at 0.5027 0.6448 0.3659
Ba ×1 at 0.2383 0.7778 0.0251
Ba ×1 at 0.0195 0.6459 0.2756
Ba ×1 at 0.2373 0.9998 0.7431
Ba ×1 at 0.2593 0.2679 0.2528
Ba ×1 at 0.6621 0.7900 0.8171
Ba ×1 at 0.7505 0.2613 0.9820
Ba ×1 at 0.0130 0.3327 0.6727
Ba ×1 at 0.7688 0.0141 0.2538
Mg ×1 at 0.8723 0.6498 0.5685
As ×1 at 0.2704 0.3804 0.9525
As ×1 at 0.7415 0.9512 0.5848
As ×1 at 0.8024 0.4035 0.3525
As ×1 at 0.2749 0.0176 0.3892
As ×1 at 0.7366 0.6267 0.0268
As ×1 at 0.2109 0.6104 0.6318
Cl ×1 at 0.9826 0.9976 0.9816
Cl ×1 at 0.4677 0.0413 0.0234
O ×1 at 0.8900 0.8680 0.6418
O ×1 at 0.2922 0.8337 0.3222
O ×1 at 0.4575 0.1037 0.3768
O ×1 at 0.7562 0.8625 0.4070
O ×1 at 0.5864 0.7494 0.0456
O ×1 at 0.7778 0.1330 0.6567
O ×1 at 0.7473 0.4957 0.8593
O ×1 at 0.7109 0.5490 0.1346
O ×1 at 0.2170 0.0994 0.5585
O ×1 at 0.0137 0.6110 0.6990
O ×1 at 0.9248 0.7270 0.0829
O ×1 at 0.2701 0.4920 0.8751
O ×1 at 0.6387 0.5910 0.5828
O ×1 at 0.0845 0.2759 0.8963
O ×1 at 0.4316 0.2638 0.8890
O ×1 at 0.8209 0.2932 0.4376
O ×1 at 0.1246 0.0400 0.2848
O ×1 at 0.3298 0.7371 0.7657
O ×1 at 0.2756 0.4774 0.1310
O ×1 at 0.9456 0.3345 0.2143
O ×1 at 0.1755 0.6642 0.5057
O ×1 at 0.6024 0.3555 0.2671
O ×1 at 0.5488 0.9112 0.6318
O ×1 at 0.2672 0.4342 0.5505
Volume 755.1 Å³ per formula unit, formation energy -2578 kcal/mol

### Ba10MgAs6Cl2O24
Space group Pm (No. 6), 43 atoms in the conventional cell
Cell: a = 10.563 Å, b = 7.671 Å, c = 10.734 Å, β = 117.75 °
Ba ×2 at 0.3351 0.2512 0.6708
Ba ×2 at 0.6388 0.2670 0.2877
Ba ×1 at 0.2598 0.5000 0.2603
Ba ×1 at 0.7475 0.5000 0.9908
Ba ×1 at 0.9835 0.5000 0.7339
Ba ×1 at 0.9774 0.0000 0.2728
Ba ×1 at 0.7535 0.0000 0.8013
Ba ×1 at 0.2354 0.0000 0.0013
Mg ×1 at 0.7864 0.0000 0.5299
As ×1 at 0.6022 0.5000 0.6230
As ×1 at 0.6121 0.0000 0.0163
As ×1 at 0.0445 0.0000 0.6130
As ×1 at 0.3517 0.5000 0.9517
As ×1 at 0.4172 0.0000 0.3928
As ×1 at 0.0319 0.5000 0.4032
Cl ×2 at 0.0025 0.7471 0.0128
O ×2 at 0.7190 0.8223 0.0683
O ×1 at 0.4454 0.5000 0.1290
O ×2 at 0.2480 0.3229 0.8934
O ×1 at 0.5047 0.0000 0.0916
O ×2 at 0.3819 0.1771 0.2890
O ×1 at 0.5236 0.0000 0.8386
O ×1 at 0.3305 0.0000 0.4896
O ×1 at 0.5974 0.0000 0.5060
O ×1 at 0.4650 0.5000 0.8794
O ×2 at 0.0943 0.6782 0.3570
O ×1 at 0.4212 0.5000 0.5394
O ×1 at 0.7838 0.0000 0.3533
O ×2 at 0.6582 0.6745 0.7326
O ×1 at 0.2116 0.0000 0.7539
O ×1 at 0.6696 0.5000 0.5083
O ×2 at 0.9405 0.8351 0.6435
O ×1 at 0.8507 0.5000 0.3222
O ×1 at 0.1130 0.5000 0.5815
Volume 769.7 Å³ per formula unit, formation energy -2582 kcal/mol

### Ba10MgAs6Cl2O24
Space group P1 (No. 1), 43 atoms in the conventional cell
Cell: a = 7.705 Å, b = 10.507 Å, c = 10.721 Å, α = 115.68 °, β = 91.69 °, γ = 91.31 °
Ba ×1 at 0.4791 0.3266 0.6743
Ba ×1 at 0.5150 0.7022 0.3158
Ba ×1 at 0.2435 0.2995 0.2908
Ba ×1 at 0.0120 0.6549 0.3096
Ba ×1 at 0.3088 0.7392 0.9906
Ba ×1 at 0.2404 0.9951 0.7650
Ba ×1 at 0.7068 0.0773 0.3390
Ba ×1 at 0.7798 0.7102 0.7008
Ba ×1 at 0.9889 0.3149 0.6780
Ba ×1 at 0.7620 0.2586 0.0085
Mg ×1 at 0.7618 0.8467 0.0433
As ×1 at 0.2766 0.5999 0.6164
As ×1 at 0.6882 0.5572 0.9701
As ×1 at 0.7422 0.9639 0.5921
As ×1 at 0.2578 0.3690 0.9735
As ×1 at 0.7528 0.4138 0.3759
As ×1 at 0.2158 0.0463 0.4184
Cl ×1 at 0.0150 0.9894 0.0488
Cl ×1 at 0.5669 0.9612 0.9418
O ×1 at 0.8438 0.6649 0.9339
O ×1 at 0.2694 0.4850 0.1430
O ×1 at 0.4293 0.2641 0.9206
O ×1 at 0.7659 0.5495 0.1213
O ×1 at 0.5891 0.3145 0.2680
O ×1 at 0.7494 0.3931 0.8487
O ×1 at 0.7609 0.3825 0.5181
O ×1 at 0.7394 0.5898 0.4320
O ×1 at 0.2412 0.4601 0.8765
O ×1 at 0.0425 0.1223 0.3852
O ×1 at 0.9300 0.3719 0.2792
O ×1 at 0.2069 0.4303 0.5665
O ×1 at 0.8052 0.8732 0.4274
O ×1 at 0.1433 0.7200 0.7260
O ×1 at 0.4630 0.6178 0.7110
O ×1 at 0.7130 0.1290 0.6089
O ×1 at 0.0856 0.2540 0.9329
O ×1 at 0.3893 0.1320 0.3922
O ×1 at 0.2861 0.6170 0.4674
O ×1 at 0.8936 0.9607 0.7072
O ×1 at 0.2216 0.8699 0.3237
O ×1 at 0.5560 0.8852 0.6066
O ×1 at 0.5878 0.8383 0.1585
O ×1 at 0.2241 0.0990 0.5923
Volume 781.3 Å³ per formula unit, formation energy -2576 kcal/mol